# Crystal structure (computed, from a machine-learned potential, ±0.7 kcal/mol per atom)

### Nb3Cl6O8
Space group P1 (No. 1), 34 atoms in the conventional cell
Cell: a = 7.675 Å, b = 9.851 Å, c = 10.293 Å, α = 103.51 °, β = 103.46 °, γ = 98.37 °
Nb ×1 at 0.9712 0.7981 0.8148; neighbours 5 O at 1.71–2.12 Å, 1 Cl at 2.70 Å
Nb ×1 at 0.0593 0.8636 0.1427; neighbours 5 O at 1.70–2.05 Å
Nb ×1 at 0.7192 0.9819 0.9791; neighbours 6 O at 1.82–2.20 Å, 1 Cl at 2.59 Å
Nb ×1 at 0.0163 0.1329 0.8721; neighbours 5 O at 1.71–2.08 Å
Nb ×1 at 0.3589 0.0024 0.0261; neighbours 6 O at 1.81–2.16 Å, 1 Cl at 2.59 Å
Nb ×1 at 0.1596 0.2154 0.2343; neighbours 5 O at 1.70–2.35 Å, 2 Cl at 2.57–2.92 Å
Cl ×1 at 0.9106 0.5211 0.8163; neighbours 1 Cl at 1.99 Å, 1 Nb at 2.70 Å
Cl ×1 at 0.4202 0.5126 0.8124; neighbours 1 Cl at 1.99 Å
Cl ×1 at 0.4047 0.7277 0.6136; neighbours 1 O at 1.70 Å
Cl ×1 at 0.9119 0.0246 0.4614; neighbours 1 Cl at 1.99 Å
Cl ×1 at 0.4757 0.4058 0.9539; neighbours 1 Cl at 1.99 Å
Cl ×1 at 0.5776 0.8588 0.1388; neighbours 2 Nb at 2.59 Å
Cl ×1 at 0.9730 0.4977 0.0074; neighbours 1 Cl at 1.99 Å
Cl ×1 at 0.3589 0.0890 0.6231; neighbours 1 Cl at 1.99 Å
Cl ×1 at 0.4650 0.7044 0.3524; neighbours 1 O at 1.70 Å
Cl ×1 at 0.9737 0.2244 0.4524; neighbours 1 Cl at 1.99 Å, 1 Nb at 2.92 Å
Cl ×1 at 0.6151 0.1840 0.6455; neighbours 1 Cl at 1.99 Å
Cl ×1 at 0.5003 0.3333 0.3465; neighbours 1 O at 1.68 Å, 1 Nb at 2.57 Å
O ×1 at 0.9293 0.6924 0.6483; neighbours 1 Nb at 1.71 Å
O ×1 at 0.0485 0.7733 0.2636; neighbours 1 Nb at 1.70 Å
O ×1 at 0.4823 0.9087 0.8766; neighbours 2 Nb at 1.82–2.09 Å
O ×1 at 0.0279 0.2387 0.7632; neighbours 1 Nb at 1.71 Å
O ×1 at 0.5810 0.1218 0.0818; neighbours 2 Nb at 1.81–2.10 Å
O ×1 at 0.0694 0.3615 0.2231; neighbours 1 Nb at 1.70 Å
O ×1 at 0.3378 0.2843 0.4217; neighbours 1 Cl at 1.68 Å, 1 Nb at 1.99 Å
O ×1 at 0.3619 0.6198 0.4496; neighbours 2 Cl at 1.70 Å
O ×1 at 0.8368 0.8071 0.9735; neighbours 3 Nb at 2.04–2.12 Å
O ×1 at 0.1606 0.9741 0.8380; neighbours 3 Nb at 2.02–2.10 Å
O ×1 at 0.8361 0.1671 0.9666; neighbours 2 Nb at 1.89–1.96 Å
O ×1 at 0.2868 0.0110 0.2010; neighbours 3 Nb at 1.97–2.35 Å
O ×1 at 0.2238 0.1763 0.0492; neighbours 3 Nb at 2.03–2.12 Å
O ×1 at 0.9534 0.0428 0.1669; neighbours 3 Nb at 2.01–2.20 Å
O ×1 at 0.1739 0.8005 0.9836; neighbours 3 Nb at 2.04–2.16 Å
O ×1 at 0.8192 0.9431 0.8007; neighbours 3 Nb at 1.98–2.13 Å
Volume 359.7 Å³ per formula unit, formation energy -606 kcal/mol

---

# Crystal structures (±5 kJ/mol per atom)

### NSe2Cl3
Space group Pbca (No. 61), 96 atoms in the conventional cell
Cell: a = 8.017 Å, b = 23.923 Å, c = 12.203 Å
Se ×8 at 0.5844 0.6271 0.2932; neighbours 1 N at 1.74 Å, 2 Cl at 2.25–2.53 Å
Se ×8 at 0.7816 0.5601 0.4568; neighbours 1 N at 1.74 Å, 1 Cl at 2.20 Å
Se ×8 at 0.7800 0.7010 0.9021; neighbours 1 N at 1.74 Å, 2 Cl at 2.20–2.66 Å
Se ×8 at 0.9502 0.5995 0.8091; neighbours 1 N at 1.74 Å, 2 Cl at 2.28–2.51 Å
N ×8 at 0.7750 0.6101 0.3531; neighbours 2 Se at 1.74 Å
N ×8 at 0.7690 0.6377 0.8321; neighbours 2 Se at 1.74 Å
Cl ×8 at 0.5090 0.7145 0.8920; neighbours 1 Se at 2.20 Å
Cl ×8 at 0.3013 0.5305 0.7747; neighbours 1 Se at 2.28 Å
Cl ×8 at 0.0513 0.9287 0.9822; neighbours 1 Se at 2.20 Å
Cl ×8 at 0.1028 0.8248 0.4101; neighbours 2 Se at 2.51–2.66 Å
Cl ×8 at 0.4541 0.9447 0.9186; neighbours 1 Se at 2.53 Å
Cl ×8 at 0.7051 0.6921 0.1860; neighbours 1 Se at 2.25 Å
Volume 146.3 Å³ per formula unit, formation energy 25 kJ/mol

---

### YbPdTl
Space group P-62m (No. 189), 9 atoms in the conventional cell
Cell: a = 7.656 Å, c = 3.897 Å
Yb ×3 at 0.4013 0.4013 0.0000; neighbours 5 Pd at 3.04–3.07 Å, 6 Tl at 3.21–3.33 Å, 6 Yb at 3.90–4.05 Å
Tl ×3 at 0.0000 0.2655 0.5000; neighbours 4 Pd at 2.82–2.85 Å, 6 Yb at 3.21–3.33 Å, 2 Tl at 3.52 Å
Pd ×1 at 0.0000 0.0000 0.0000; neighbours 6 Tl at 2.82 Å, 3 Yb at 3.07 Å
Pd ×2 at 0.3333 0.6667 0.5000; neighbours 3 Tl at 2.85 Å, 6 Yb at 3.04 Å
Volume 65.9 Å³ per formula unit, formation energy -200 kJ/mol

---

### Nd3Tl5
Space group Cmcm (No. 63), 32 atoms in the conventional cell
Cell: a = 10.115 Å, b = 8.188 Å, c = 10.466 Å
Nd ×4 at 0.0000 0.6250 0.2500; neighbours 9 Tl at 3.13–3.51 Å, 8 Nd at 4.11–4.53 Å
Nd ×8 at 0.2959 0.5000 0.5000; neighbours 10 Tl at 3.24–3.53 Å, 7 Nd at 4.11–4.53 Å
Tl ×4 at 0.0000 0.0082 0.2500; neighbours 5 Nd at 3.14–3.33 Å, 6 Tl at 3.16–3.40 Å
Tl ×8 at 0.0000 0.3072 0.0443; neighbours 4 Tl at 3.07–3.29 Å, 6 Nd at 3.13–3.42 Å
Tl ×8 at 0.7847 0.2884 0.2500; neighbours 4 Tl at 3.07–3.40 Å, 6 Nd at 3.18–3.53 Å
Volume 216.7 Å³ per formula unit, formation energy -452 kJ/mol

---

### CoCl2O6
Space group C2 (No. 5), 18 atoms in the conventional cell
Cell: a = 11.201 Å, b = 7.963 Å, c = 3.185 Å, β = 91.66 °
Co ×2 at 0.0000 0.3128 0.5000; neighbours 5 O at 1.64–1.92 Å, 2 Cl at 2.93 Å
Cl ×4 at 0.7285 0.9924 0.5150; neighbours 1 O at 1.62 Å, 1 Co at 2.93 Å
O ×2 at 0.0000 0.4121 0.0000; neighbours 2 Co at 1.78 Å
O ×4 at 0.4481 0.2864 0.0280; neighbours 1 O at 1.18 Å
O ×2 at 0.0000 0.1064 0.5000; neighbours 1 Co at 1.64 Å
O ×4 at 0.6710 0.8061 0.5172; neighbours 1 Cl at 1.62 Å, 1 Co at 1.92 Å
Volume 142.0 Å³ per formula unit, formation energy 0 kJ/mol